Relaxed crystal structures (computed, machine-learned potential, ±0.03 eV per atom)

KBi6ClO9
Space group Ia-3d (No. 230), 272 atoms in the conventional cell
Cell: a = 16.975 Å
K ×16 at 0.2500 0.7500 0.2500; neighbours 6 O at 2.78 Å, 2 Cl at 3.68 Å
Bi ×48 at 0.2500 0.9843 0.5000; neighbours 4 O at 2.12–2.23 Å
Bi ×48 at 0.8923 0.6250 0.6423; neighbours 5 O at 2.10–2.32 Å
Cl ×16 at 0.6250 0.6250 0.6250; neighbours 2 K at 3.68 Å
O ×48 at 0.5202 0.6250 0.2702; neighbours 3 Bi at 2.10–2.23 Å
O ×96 at 0.9987 0.3483 0.9388; neighbours 3 Bi at 2.12–2.32 Å, 1 K at 2.78 Å
Volume 305.7 Å³ per formula unit, formation energy -22.48 eV per formula unit

KBiSCl2O4
Space group P2_12_12_1 (No. 19), 36 atoms in the conventional cell
Cell: a = 6.326 Å, b = 7.168 Å, c = 15.219 Å
K ×4 at 0.5182 0.2943 0.1590; neighbours 5 O at 2.75–3.10 Å, 5 Cl at 3.21–3.96 Å
Bi ×4 at 0.9847 0.8638 0.1155; neighbours 5 O at 2.33–2.79 Å, 3 Cl at 2.48–3.22 Å
S ×4 at 0.5079 0.3177 0.3868; neighbours 4 O at 1.46–1.49 Å
Cl ×4 at 0.8929 0.0102 0.2647; neighbours 2 Bi at 2.57–3.22 Å, 2 K at 3.24–3.51 Å
Cl ×4 at 0.0706 0.1719 0.0505; neighbours 1 Bi at 2.48 Å, 3 K at 3.21–3.96 Å
O ×4 at 0.1154 0.8312 0.8459; neighbours 1 S at 1.46 Å, 2 K at 2.76–3.10 Å, 1 Bi at 2.78 Å
O ×4 at 0.8640 0.7501 0.9613; neighbours 1 S at 1.48 Å, 2 Bi at 2.60–2.79 Å
O ×4 at 0.8441 0.5955 0.8233; neighbours 1 S at 1.48 Å, 1 Bi at 2.47 Å, 2 K at 2.76–3.02 Å
O ×4 at 0.1437 0.5359 0.9170; neighbours 1 S at 1.49 Å, 1 Bi at 2.33 Å, 1 K at 2.75 Å
Volume 172.5 Å³ per formula unit, formation energy -14.76 eV per formula unit

LaBi2ClO4
Space group P4/mmm (No. 123), 8 atoms in the conventional cell
Cell: a = 3.926 Å, c = 8.986 Å
La ×1 at 0.5000 0.5000 0.0000; neighbours 8 O at 2.48 Å
Bi ×2 at 0.0000 0.0000 0.2874; neighbours 4 O at 2.23 Å, 4 Cl at 3.37 Å
Cl ×1 at 0.5000 0.5000 0.5000; neighbours 8 Bi at 3.37 Å
O ×4 at 0.5000 0.0000 0.1685; neighbours 2 Bi at 2.23 Å, 2 La at 2.48 Å
Volume 138.5 Å³ per formula unit, formation energy -16.99 eV per formula unit

Na2LiBiCl6
Space group Fm-3m (No. 225), 40 atoms in the conventional cell
Cell: a = 10.247 Å
Na ×8 at 0.7500 0.2500 0.7500
Li ×4 at 0.0000 0.0000 0.0000; neighbours 6 Cl at 2.47 Å
Bi ×4 at 0.0000 0.5000 0.0000; neighbours 6 Cl at 2.65 Å
Cl ×24 at 0.7591 0.0000 0.0000; neighbours 1 Li at 2.47 Å, 1 Bi at 2.65 Å
Volume 269.0 Å³ per formula unit, formation energy -15.13 eV per formula unit

LiBi3Cl2O4
Space group Amm2 (No. 38), 20 atoms in the conventional cell
Cell: a = 5.403 Å, b = 5.411 Å, c = 11.922 Å
Li ×2 at 0.5000 0.5000 0.8074; neighbours 4 O at 2.04 Å
Bi ×2 at 0.0000 0.0000 0.8502; neighbours 4 O at 2.21 Å, 4 Cl at 3.27–3.32 Å
Bi ×2 at 0.0000 0.5000 0.6591; neighbours 4 O at 2.22 Å, 4 Cl at 3.22–3.28 Å
Bi ×2 at 0.5000 0.0000 0.6555; neighbours 4 O at 2.23 Å, 4 Cl at 3.20–3.25 Å
Cl ×2 at 0.0000 0.0000 0.5037; neighbours 6 Bi at 3.25–3.28 Å
Cl ×2 at 0.5000 0.5000 0.5115; neighbours 6 Bi at 3.20–3.32 Å
O ×8 at 0.2474 0.7536 0.7531; neighbours 1 Li at 2.04 Å, 3 Bi at 2.21–2.23 Å
Volume 174.3 Å³ per formula unit, formation energy -14.54 eV per formula unit

LiPbBi3WClO8
Space group P1 (No. 1), 15 atoms in the conventional cell
Cell: a = 3.839 Å, b = 3.910 Å, c = 15.746 Å, α = 92.75 °, β = 90.64 °, γ = 90.05 °
Li ×1 at 0.4169 0.3772 0.3121; neighbours 4 O at 1.92–1.98 Å
Bi ×1 at 0.9116 0.5487 0.1693; neighbours 4 O at 2.15–2.88 Å
Bi ×1 at 0.9204 0.9008 0.3911; neighbours 4 O at 2.20–2.26 Å, 4 Cl at 3.31–3.32 Å
Bi ×1 at 0.9342 0.9498 0.6348; neighbours 4 O at 2.20–2.22 Å, 3 Cl at 3.37 Å
Pb ×1 at 0.4460 0.4747 0.7922; neighbours 8 O at 2.37–3.06 Å
W ×1 at 0.9840 0.9884 0.9737; neighbours 6 O at 1.77–2.13 Å
Cl ×1 at 0.4268 0.4262 0.5099; neighbours 7 Bi at 3.31–3.37 Å
O ×1 at 0.9281 0.0582 0.1019; neighbours 1 W at 2.04 Å, 2 Bi at 2.15–2.30 Å
O ×1 at 0.9477 0.5308 0.9868; neighbours 2 W at 1.82–2.13 Å, 1 Bi at 2.88 Å
O ×1 at 0.4469 0.0331 0.9801; neighbours 2 W at 1.79–2.07 Å
O ×1 at 0.9295 0.0118 0.8621; neighbours 1 W at 1.77 Å, 4 Pb at 2.84–3.06 Å
O ×1 at 0.9362 0.4635 0.7020; neighbours 2 Bi at 2.22 Å, 2 Pb at 2.37–2.40 Å
O ×1 at 0.4367 0.9645 0.7039; neighbours 2 Bi at 2.20 Å, 2 Pb at 2.38–2.42 Å
O ×1 at 0.9173 0.3877 0.3196; neighbours 2 Li at 1.92 Å, 3 Bi at 2.25–2.48 Å
O ×1 at 0.4176 0.8847 0.3232; neighbours 2 Li at 1.94–1.98 Å, 2 Bi at 2.20 Å
Volume 236.1 Å³ per formula unit, formation energy -22.94 eV per formula unit

---

Relaxed crystal structures (±0.03 eV/atom)

Rb2LiBiCl6
Space group Fm-3m (No. 225), 40 atoms in the conventional cell
Cell: a = 10.342 Å
Rb ×8; neighbours 12 Cl at 3.66 Å
Li ×4; neighbours 6 Cl at 2.50 Å
Bi ×4; neighbours 6 Cl at 2.67 Å
Cl ×24; neighbours 1 Li at 2.50 Å, 1 Bi at 2.67 Å, 4 Rb at 3.66 Å
Volume 276.5 Å³ per formula unit, formation energy -1.762 eV/atom

LuBi2ClO4
Space group P4/mmm (No. 123), 8 atoms in the conventional cell
Cell: a = 3.804 Å, c = 8.801 Å
Lu ×1; neighbours 8 O at 2.33 Å
Bi ×2; neighbours 4 O at 2.21 Å, 4 Cl at 3.32 Å
Cl ×1; neighbours 8 Bi at 3.32 Å
O ×4; neighbours 2 Bi at 2.21 Å, 2 Lu at 2.33 Å
Volume 127.4 Å³ per formula unit, formation energy -2.189 eV/atom

MnBi12W2Cl3O24
Space group P1 (No. 1), 42 atoms in the conventional cell
Cell: a = 5.418 Å, b = 8.597 Å, c = 14.638 Å, α = 76.62 °, β = 79.51 °, γ = 72.25 °
Mn ×1; neighbours 6 O at 1.91–2.14 Å
Bi ×1; neighbours 4 O at 2.17–2.23 Å, 4 Cl at 3.32–3.36 Å
Bi ×1; neighbours 4 O at 2.18–2.28 Å, 4 Cl at 3.29–3.37 Å
Bi ×1; neighbours 4 O at 2.18–2.25 Å, 4 Cl at 3.30–3.36 Å
Bi ×1; neighbours 4 O at 2.16–2.27 Å, 4 Cl at 3.27–3.37 Å
Bi ×1; neighbours 4 O at 2.18–2.24 Å, 4 Cl at 3.34–3.36 Å
Bi ×1; neighbours 4 O at 2.17–2.31 Å, 3 Cl at 3.27–3.36 Å
Bi ×1; neighbours 7 O at 2.19–2.88 Å
Bi ×1; neighbours 7 O at 2.22–2.75 Å
Bi ×1; neighbours 6 O at 2.17–2.57 Å
Bi ×1; neighbours 6 O at 2.16–2.59 Å
Bi ×1; neighbours 7 O at 2.18–2.86 Å
Bi ×1; neighbours 7 O at 2.21–2.81 Å
W ×1; neighbours 6 O at 1.84–2.01 Å
W ×1; neighbours 6 O at 1.78–2.11 Å
Cl ×1; neighbours 7 Bi at 3.29–3.36 Å
Cl ×1; neighbours 8 Bi at 3.27–3.37 Å
Cl ×1; neighbours 8 Bi at 3.27–3.37 Å
O ×1; neighbours 2 W at 1.89–2.04 Å
O ×1; neighbours 1 W at 1.78 Å, 1 Mn at 2.14 Å, 1 Bi at 2.88 Å
O ×1; neighbours 1 W at 1.87 Å, 1 Mn at 2.08 Å, 1 Bi at 2.58 Å
O ×1; neighbours 2 W at 1.84–2.11 Å
O ×1; neighbours 1 W at 1.80 Å, 1 Mn at 2.01 Å, 1 Bi at 2.86 Å
O ×1; neighbours 1 Mn at 1.91 Å, 1 W at 1.93 Å, 1 Bi at 2.69 Å
O ×1; neighbours 4 Bi at 2.21–2.75 Å
O ×1; neighbours 4 Bi at 2.18–2.57 Å
O ×1; neighbours 4 Bi at 2.18–2.60 Å
O ×1; neighbours 4 Bi at 2.16–2.56 Å
O ×1; neighbours 4 Bi at 2.19–2.81 Å
O ×1; neighbours 4 Bi at 2.17–2.49 Å
O ×1; neighbours 4 Bi at 2.16–2.80 Å
O ×1; neighbours 4 Bi at 2.18–2.55 Å
O ×1; neighbours 4 Bi at 2.19–2.59 Å
O ×1; neighbours 4 Bi at 2.17–2.57 Å
O ×1; neighbours 4 Bi at 2.19–2.57 Å
O ×1; neighbours 4 Bi at 2.17–2.82 Å
O ×1; neighbours 1 W at 1.96 Å, 2 Bi at 2.22–2.46 Å
O ×1; neighbours 1 W at 1.93 Å, 2 Bi at 2.27–2.57 Å
O ×1; neighbours 1 Mn at 1.92 Å, 2 Bi at 2.22–2.35 Å
O ×1; neighbours 1 Mn at 1.92 Å, 2 Bi at 2.24–2.31 Å
O ×1; neighbours 1 W at 2.01 Å, 2 Bi at 2.21–2.32 Å
O ×1; neighbours 1 W at 1.89 Å, 2 Bi at 2.34–2.63 Å
Volume 627.1 Å³ per formula unit, formation energy -1.500 eV/atom

BiMo6Cl15
Space group C2/c (No. 15), 176 atoms in the conventional cell
Cell: a = 12.620 Å, b = 12.973 Å, c = 25.556 Å, β = 91.60 °
Bi ×8; neighbours 7 Cl at 2.50–3.06 Å
Mo ×8; neighbours 5 Cl at 2.45–2.46 Å, 4 Mo at 2.59–2.61 Å
Mo ×8; neighbours 5 Cl at 2.42–2.47 Å, 4 Mo at 2.59–2.61 Å
Mo ×8; neighbours 5 Cl at 2.45–2.49 Å, 4 Mo at 2.59–2.62 Å
Mo ×8; neighbours 5 Cl at 2.45–2.49 Å, 4 Mo at 2.59 Å
Mo ×8; neighbours 5 Cl at 2.45–2.46 Å, 4 Mo at 2.59–2.61 Å
Mo ×8; neighbours 5 Cl at 2.44–2.46 Å, 4 Mo at 2.59–2.62 Å
Cl ×8; neighbours 3 Mo at 2.44–2.46 Å
Cl ×8; neighbours 1 Mo at 2.46 Å, 1 Bi at 2.87 Å
Cl ×8; neighbours 3 Mo at 2.45 Å
Cl ×8; neighbours 1 Mo at 2.46 Å, 1 Bi at 2.89 Å
Cl ×8; neighbours 3 Mo at 2.45–2.46 Å
Cl ×8; neighbours 3 Mo at 2.46 Å
Cl ×8; neighbours 3 Mo at 2.45 Å
Cl ×8; neighbours 3 Mo at 2.45–2.47 Å
Cl ×8; neighbours 1 Mo at 2.42 Å, 1 Bi at 3.06 Å
Cl ×8; neighbours 1 Mo at 2.49 Å, 1 Bi at 2.75 Å
Cl ×8; neighbours 1 Mo at 2.49 Å, 1 Bi at 2.77 Å
Cl ×8; neighbours 3 Mo at 2.45 Å
Cl ×8; neighbours 1 Bi at 2.50 Å
Cl ×8; neighbours 1 Mo at 2.45 Å, 1 Bi at 2.81 Å
Cl ×8; neighbours 3 Mo at 2.46 Å
Volume 522.8 Å³ per formula unit, formation energy -1.073 eV/atom